Crystal structures (calculated, ±3 kJ/mol per atom)

LiBi2P5O18
Space group P-1 (No. 2), 52 atoms in the conventional cell
Cell: a = 6.685 Å, b = 10.017 Å, c = 10.461 Å, α = 97.24 °, β = 93.74 °, γ = 93.07 °
Li ×2; neighbours 3 O at 1.82–1.93 Å
Bi ×2; neighbours 6 O at 2.04–2.12 Å
Bi ×2; neighbours 6 O at 2.14–2.33 Å
P ×2; neighbours 4 O at 1.49–1.55 Å
P ×2; neighbours 4 O at 1.50–1.58 Å
P ×2; neighbours 4 O at 1.50–1.57 Å
P ×2; neighbours 4 O at 1.47–1.62 Å
P ×2; neighbours 4 O at 1.46–1.62 Å
O ×2; neighbours 1 P at 1.54 Å, 1 Bi at 2.14 Å
O ×2; neighbours 1 P at 1.46 Å, 1 Li at 1.85 Å
O ×2; neighbours 1 P at 1.58 Å, 1 Bi at 2.04 Å
O ×2; neighbours 1 P at 1.55 Å, 1 Bi at 2.11 Å
O ×2; neighbours 1 P at 1.51 Å, 1 Bi at 2.17 Å
O ×2; neighbours 1 P at 1.53 Å
O ×2; neighbours 1 P at 1.55 Å, 1 Bi at 2.07 Å
O ×2; neighbours 1 P at 1.50 Å, 1 Bi at 2.33 Å
O ×2; neighbours 1 P at 1.47 Å, 1 Li at 1.82 Å
O ×2; neighbours 2 P at 1.55–1.62 Å
O ×2; neighbours 1 P at 1.54 Å, 1 Bi at 2.12 Å
O ×2; neighbours 1 P at 1.50 Å, 1 Bi at 2.19 Å
O ×2; neighbours 1 P at 1.49 Å, 1 Li at 1.93 Å
O ×2; neighbours 1 P at 1.52 Å, 1 Bi at 2.24 Å
O ×2; neighbours 1 P at 1.54 Å, 1 Bi at 2.07 Å
O ×2; neighbours 2 P at 1.57–1.62 Å
O ×2; neighbours 1 P at 1.57 Å, 1 Bi at 2.07 Å
O ×2; neighbours 1 P at 1.53 Å, 1 Bi at 2.18 Å
Volume 346.0 Å³ per formula unit, formation energy −4752 kJ/mol

Li3BiP2O8
Space group P1 (No. 1), 42 atoms in the conventional cell
Cell: a = 7.876 Å, b = 8.341 Å, c = 8.377 Å, α = 119.72 °, β = 90.43 °, γ = 90.21 °
Li ×1; neighbours 4 O at 1.89–2.04 Å
Li ×1; neighbours 4 O at 1.91–2.00 Å
Li ×1; neighbours 3 O at 1.95–2.00 Å
Li ×1; neighbours 4 O at 1.92–1.99 Å
Li ×1; neighbours 3 O at 1.81–1.84 Å
Li ×1; neighbours 4 O at 1.97–2.30 Å
Li ×1; neighbours 4 O at 1.88–2.00 Å
Li ×1; neighbours 4 O at 1.86–2.02 Å
Li ×1; neighbours 4 O at 1.93–2.01 Å
Bi ×1; neighbours 6 O at 2.21–2.49 Å
Bi ×1; neighbours 6 O at 2.25–2.48 Å
Bi ×1; neighbours 5 O at 2.18–2.92 Å
P ×1; neighbours 4 O at 1.52–1.57 Å
P ×1; neighbours 4 O at 1.52–1.55 Å
P ×1; neighbours 4 O at 1.52–1.55 Å
P ×1; neighbours 4 O at 1.52–1.57 Å
P ×1; neighbours 4 O at 1.51–1.56 Å
P ×1; neighbours 4 O at 1.53–1.56 Å
O ×1; neighbours 1 P at 1.52 Å, 3 Li at 1.97–1.99 Å
O ×1; neighbours 1 P at 1.54 Å, 1 Bi at 2.30 Å
O ×1; neighbours 1 P at 1.57 Å, 1 Li at 1.91 Å, 1 Bi at 2.20 Å
O ×1; neighbours 1 P at 1.52 Å, 2 Li at 1.81–1.89 Å
O ×1; neighbours 1 P at 1.52 Å, 1 Bi at 2.33 Å
O ×1; neighbours 1 P at 1.53 Å, 3 Li at 1.99–2.02 Å
O ×1; neighbours 1 P at 1.56 Å, 1 Li at 1.92 Å, 1 Bi at 2.29 Å
O ×1; neighbours 1 P at 1.55 Å, 2 Li at 1.86–2.30 Å, 1 Bi at 2.44 Å
O ×1; neighbours 1 P at 1.51 Å, 2 Li at 1.82–1.88 Å
O ×1; neighbours 1 P at 1.53 Å, 3 Li at 1.98–2.07 Å
O ×1; neighbours 1 P at 1.53 Å, 1 Li at 1.91 Å, 1 Bi at 2.49 Å
O ×1; neighbours 1 P at 1.56 Å, 1 Li at 1.95 Å, 1 Bi at 2.25 Å
O ×1; neighbours 1 P at 1.53 Å, 1 Bi at 2.25 Å
O ×1; neighbours 1 P at 1.55 Å, 1 Li at 1.90 Å, 1 Bi at 2.37 Å
O ×1; neighbours 1 P at 1.54 Å, 2 Bi at 2.48–2.54 Å
O ×1; neighbours 1 P at 1.54 Å, 1 Bi at 2.21 Å
O ×1; neighbours 1 P at 1.54 Å, 1 Li at 1.92 Å, 1 Bi at 2.45 Å
O ×1; neighbours 1 P at 1.54 Å, 3 Li at 1.97–2.00 Å
O ×1; neighbours 1 P at 1.52 Å, 2 Li at 1.84–1.88 Å, 1 Bi at 2.92 Å
O ×1; neighbours 1 P at 1.54 Å, 1 Bi at 2.26 Å
O ×1; neighbours 1 P at 1.54 Å, 3 Li at 1.95–2.04 Å
O ×1; neighbours 1 P at 1.57 Å, 1 Li at 1.94 Å, 1 Bi at 2.18 Å
O ×1; neighbours 1 P at 1.53 Å, 1 Li at 1.93 Å, 1 Bi at 2.47 Å
O ×1; neighbours 1 P at 1.54 Å, 3 Li at 1.96–2.02 Å
Volume 159.3 Å³ per formula unit, formation energy −3247 kJ/mol

Li6Bi3P8O29
Space group Cc (No. 9), 184 atoms in the conventional cell
Cell: a = 17.235 Å, b = 10.221 Å, c = 13.924 Å, β = 91.53 °
Li ×4; neighbours 4 O at 1.93–2.24 Å
Li ×4; neighbours 4 O at 1.93–2.01 Å
Li ×4; neighbours 4 O at 1.85–2.07 Å
Li ×4; neighbours 4 O at 1.87–2.08 Å
Li ×4; neighbours 4 O at 1.84–2.32 Å
Li ×4; neighbours 4 O at 1.81–2.21 Å
Bi ×4; neighbours 6 O at 2.17–2.55 Å
Bi ×4; neighbours 7 O at 2.19–2.75 Å
Bi ×4; neighbours 6 O at 2.05–2.10 Å
P ×4; neighbours 4 O at 1.49–1.59 Å
P ×4; neighbours 4 O at 1.48–1.60 Å
P ×4; neighbours 4 O at 1.50–1.57 Å
P ×4; neighbours 4 O at 1.50–1.61 Å
P ×4; neighbours 4 O at 1.47–1.59 Å
P ×4; neighbours 4 O at 1.49–1.60 Å
P ×4; neighbours 4 O at 1.49–1.61 Å
P ×4; neighbours 4 O at 1.47–1.60 Å
O ×4; neighbours 1 P at 1.50 Å, 1 Bi at 2.19 Å
O ×4; neighbours 1 P at 1.52 Å, 2 Bi at 2.42–2.75 Å
O ×4; neighbours 1 P at 1.51 Å, 1 Li at 1.87 Å, 1 Bi at 2.45 Å
O ×4; neighbours 1 P at 1.49 Å, 2 Li at 1.94–2.02 Å
O ×4; neighbours 1 P at 1.49 Å, 1 Bi at 2.27 Å
O ×4; neighbours 1 P at 1.47 Å, 1 Li at 1.85 Å
O ×4; neighbours 2 P at 1.59–1.61 Å
O ×4; neighbours 1 P at 1.50 Å, 2 Li at 1.93 Å
O ×4; neighbours 1 P at 1.53 Å, 1 Li at 1.95 Å, 1 Bi at 2.28 Å
O ×4; neighbours 2 P at 1.60 Å
O ×4; neighbours 1 P at 1.47 Å, 1 Li at 1.84 Å
O ×4; neighbours 1 P at 1.58 Å, 1 Li at 1.99 Å, 1 Bi at 2.08 Å
O ×4; neighbours 1 P at 1.52 Å, 1 Li at 2.05 Å, 1 Bi at 2.36 Å
O ×4; neighbours 1 P at 1.53 Å, 1 Bi at 2.17 Å
O ×4; neighbours 1 P at 1.53 Å, 1 Li at 2.11 Å, 1 Bi at 2.26 Å
O ×4; neighbours 1 P at 1.61 Å, 1 Bi at 2.07 Å, 1 Li at 2.13 Å
O ×4; neighbours 1 P at 1.49 Å, 1 Li at 1.81 Å
O ×4; neighbours 1 P at 1.58 Å, 1 Bi at 2.09 Å, 1 Li at 2.21 Å
O ×4; neighbours 1 P at 1.54 Å, 1 Li at 2.08 Å, 1 Bi at 2.27 Å
O ×4; neighbours 1 P at 1.49 Å, 2 Li at 1.89–1.94 Å
O ×4; neighbours 1 P at 1.58 Å, 1 Bi at 2.05 Å, 1 Li at 2.24 Å
O ×4; neighbours 1 P at 1.50 Å, 1 Li at 2.01 Å, 1 Bi at 2.38 Å
O ×4; neighbours 1 P at 1.48 Å, 2 Li at 1.88–1.92 Å
O ×4; neighbours 2 P at 1.59–1.60 Å
O ×4; neighbours 1 P at 1.57 Å, 1 Bi at 2.10 Å, 1 Li at 2.32 Å
O ×4; neighbours 1 P at 1.58 Å, 1 Bi at 2.05 Å
O ×4; neighbours 1 P at 1.52 Å, 1 Li at 2.07 Å, 1 Bi at 2.49 Å
O ×4; neighbours 1 P at 1.56 Å
O ×4; neighbours 1 P at 1.50 Å, 1 Li at 2.01 Å, 1 Bi at 2.55 Å
Volume 613.0 Å³ per formula unit, formation energy −9797 kJ/mol

Li2BiP2O8
Space group P3 (No. 143), 39 atoms in the conventional cell
Cell: a = 8.305 Å, c = 7.754 Å
Li ×3; neighbours 4 O at 1.89–2.00 Å
Li ×1; neighbours 3 O at 1.95 Å
Li ×1; neighbours 3 O at 1.92 Å
Li ×1; neighbours 3 O at 1.89 Å
Bi ×1; neighbours 6 O at 2.36–2.45 Å
Bi ×1; neighbours 6 O at 2.07 Å
Bi ×1; neighbours 6 O at 2.15–2.31 Å
P ×3; neighbours 4 O at 1.50–1.59 Å
P ×3; neighbours 4 O at 1.50–1.57 Å
O ×3; neighbours 1 P at 1.50 Å, 2 Li at 1.89 Å
O ×3; neighbours 1 P at 1.57 Å, 1 Bi at 2.07 Å
O ×3; neighbours 1 P at 1.52 Å, 1 Li at 1.92 Å, 1 Bi at 2.36 Å
O ×3; neighbours 1 P at 1.52 Å, 1 Li at 2.00 Å, 1 Bi at 2.45 Å
O ×3; neighbours 1 P at 1.55 Å, 1 Li at 1.93 Å, 1 Bi at 2.31 Å
O ×3; neighbours 1 P at 1.55 Å, 1 Bi at 2.15 Å
O ×3; neighbours 1 P at 1.50 Å, 2 Li at 1.95 Å
O ×3; neighbours 1 P at 1.59 Å, 1 Bi at 2.08 Å
Volume 154.4 Å³ per formula unit, formation energy −2742 kJ/mol

Li3Bi3P8O29
Space group P1 (No. 1), 86 atoms in the conventional cell
Cell: a = 9.590 Å, b = 9.791 Å, c = 14.191 Å, α = 81.59 °, β = 79.54 °, γ = 61.63 °
Li: neighbours 4 to 5 O at 1.81–2.45 Å
Bi: neighbours 6 O at 2.03–2.12 Å
P: neighbours 4 O at 1.45–1.61 Å
O: neighbours 1 to 2 P at 1.45–1.61 Å, 0 to 1 Bi at 2.03–2.12 Å, 0 to 2 Li at 1.81–2.45 Å
Volume 575.0 Å³ per formula unit, formation energy −8363 kJ/mol

LiBiP2O7
Space group P2_1/c (No. 14), 44 atoms in the conventional cell
Cell: a = 6.948 Å, b = 8.887 Å, c = 9.754 Å, β = 105.52 °
Li ×4; neighbours 4 O at 1.87–2.34 Å
Bi ×4; neighbours 6 O at 2.17–2.62 Å
P ×4; neighbours 4 O at 1.50–1.61 Å
P ×4; neighbours 4 O at 1.50–1.60 Å
O ×4; neighbours 1 P at 1.51 Å, 1 Li at 1.87 Å, 1 Bi at 2.59 Å
O ×4; neighbours 1 P at 1.50 Å, 1 Bi at 2.22 Å
O ×4; neighbours 1 P at 1.53 Å, 1 Bi at 2.17 Å
O ×4; neighbours 2 P at 1.60 Å
O ×4; neighbours 1 P at 1.50 Å, 1 Li at 1.89 Å, 1 Bi at 2.62 Å
O ×4; neighbours 1 P at 1.52 Å, 1 Li at 1.97 Å, 1 Bi at 2.39 Å
O ×4; neighbours 1 P at 1.53 Å, 1 Bi at 2.17 Å, 1 Li at 2.34 Å
Volume 145.1 Å³ per formula unit, formation energy −2413 kJ/mol

---

### Li3BiP2O8
Space group C2/m (No. 12), 28 atoms in the conventional cell
Cell: a = 8.560 Å, b = 5.657 Å, c = 6.225 Å, β = 93.51 °
Li ×4 at 0.8366 0.5000 0.6948
Li ×2 at 0.0000 0.0000 0.5000
Bi ×2 at 0.0000 0.0000 0.0000
P ×4 at 0.8549 0.5000 0.2359
O ×4 at 0.2678 0.5000 0.5994
O ×4 at 0.2215 0.5000 0.9951
O ×8 at 0.9654 0.2830 0.2667
Volume 150.4 Å³ per formula unit, formation energy -3199 kJ/mol

### LiBiP4O12
Space group P2_1/c (No. 14), 72 atoms in the conventional cell
Cell: a = 7.179 Å, b = 13.104 Å, c = 11.580 Å, β = 122.95 °
Li ×4 at 0.3637 0.2572 0.4082
Bi ×4 at 0.0050 0.8143 0.4711
P ×4 at 0.8999 0.3878 0.2787
P ×4 at 0.9978 0.6047 0.3037
P ×4 at 0.6084 0.1374 0.2158
P ×4 at 0.5595 0.9309 0.2700
O ×4 at 0.1167 0.6691 0.4324
O ×4 at 0.7140 0.9553 0.4179
O ×4 at 0.6558 0.1761 0.3525
O ×4 at 0.0329 0.3014 0.3694
O ×4 at 0.0175 0.4910 0.3573
O ×4 at 0.5052 0.7065 0.4022
O ×4 at 0.1449 0.8899 0.3637
O ×4 at 0.6746 0.3894 0.2689
O ×4 at 0.3491 0.3570 0.2841
O ×4 at 0.5230 0.5329 0.3219
O ×4 at 0.8499 0.0997 0.2565
O ×4 at 0.2302 0.1323 0.3051
Volume 228.5 Å³ per formula unit, formation energy -3969 kJ/mol

### Li3Bi2P3O12
Space group P2_1/c (No. 14), 80 atoms in the conventional cell
Cell: a = 8.512 Å, b = 9.236 Å, c = 14.999 Å, β = 121.90 °
Li ×4 at 0.5948 0.4967 0.6499
Li ×4 at 0.7852 0.9158 0.6839
Li ×4 at 0.3516 0.2036 0.1929
Bi ×4 at 0.3403 0.5300 0.0887
Bi ×4 at 0.1258 0.9560 0.9133
P ×4 at 0.2936 0.6108 0.6671
P ×4 at 0.9238 0.8883 0.3218
P ×4 at 0.5671 0.7642 0.9910
O ×4 at 0.3366 0.2188 0.5677
O ×4 at 0.8788 0.7710 0.7898
O ×4 at 0.3602 0.9845 0.2658
O ×4 at 0.6836 0.6192 0.5753
O ×4 at 0.2635 0.4554 0.2031
O ×4 at 0.6254 0.3238 0.5862
O ×4 at 0.9180 0.1272 0.8960
O ×4 at 0.4329 0.1312 0.4482
O ×4 at 0.9325 0.3973 0.0614
O ×4 at 0.6077 0.2573 0.8050
O ×4 at 0.0118 0.4754 0.2408
O ×4 at 0.6570 0.0243 0.9033
Volume 250.3 Å³ per formula unit, formation energy -4398 kJ/mol

---

Bi2PO6 polymorphs (±1.4 kcal/mol)

a) P-1, 122.5 Å³ per formula unit, relative energy 0.0 kcal/mol; a = 6.936 Å, b = 7.540 Å, c = 9.752 Å, α = 92.8 °, β = 105.4 °, γ = 92.9 °
   Bi: 5 to 6 O at 2.02–2.82 Å
   P: 4 O at 1.53–1.55 Å
   O: 1 to 3 Bi at 2.02–2.82 Å, 0 to 1 P at 1.53–1.55 Å
b) P1, 114.9 Å³ per formula unit, relative energy 9.7 kcal/mol; a = 5.572 Å, b = 5.967 Å, c = 7.261 Å, α = 91.2 °, β = 107.8 °, γ = 90.5 °
   Bi: 6 to 8 O at 2.01–2.83 Å
   P: 4 O at 1.51–1.58 Å
   O: 0 to 1 P at 1.51–1.58 Å, 1 to 4 Bi at 2.01–2.83 Å

---

Li3Bi3P8O29 polymorphs (±30 kJ/mol)

A) Cc, 585.5 Å³ per formula unit, relative energy 33.6 kJ/mol; a = 16.641 Å, b = 9.762 Å, c = 14.688 Å, β = 101.0 °
   Li: 4 to 5 O at 1.80–2.19 Å
   Bi: 6 O at 2.03–2.10 Å
   P: 4 O at 1.45–1.60 Å
   O: 1 to 2 P at 1.45–1.60 Å, 0 to 2 Li at 1.80–2.19 Å, 0 to 1 Bi at 2.03–2.10 Å

B) P1, 575.0 Å³ per formula unit, relative energy 16.0 kJ/mol; a = 9.590 Å, b = 9.791 Å, c = 14.191 Å, α = 81.6 °, β = 79.5 °, γ = 61.6 °
   Li: 4 to 5 O at 1.81–2.45 Å
   Bi: 6 O at 2.03–2.12 Å
   P: 4 O at 1.45–1.61 Å
   O: 1 to 2 P at 1.45–1.61 Å, 0 to 1 Bi at 2.03–2.12 Å, 0 to 2 Li at 1.81–2.45 Å

C) C2/c, 590.2 Å³ per formula unit, relative energy 0.0 kJ/mol; a = 16.818 Å, b = 9.675 Å, c = 14.516 Å, β = 91.8 °
   Li: 4 O at 1.87–2.35 Å
   Bi: 6 O at 2.04–2.09 Å
   P: 4 O at 1.46–1.59 Å
   O: 1 to 2 P at 1.46–1.59 Å, 0 to 2 Li at 1.87–2.35 Å, 0 to 1 Bi at 2.04–2.09 Å